Crystal structure (computed, ±0.03 eV/atom)

### BaRe2O9
Space group P-1 (No. 2), 48 atoms in the conventional cell
Cell: a = 7.382 Å, b = 7.450 Å, c = 15.256 Å, α = 85.72 °, β = 88.36 °, γ = 87.42 °
Ba ×2 at 0.1618 0.7766 0.8717; neighbours 10 O at 2.67–3.04 Å
Ba ×2 at 0.8107 0.7755 0.3813; neighbours 9 O at 2.66–3.10 Å
Re ×2 at 0.1696 0.3351 0.3370; neighbours 4 O at 1.72–1.74 Å
Re ×2 at 0.3156 0.2418 0.0078; neighbours 4 O at 1.72 Å
Re ×2 at 0.1077 0.7393 0.1531; neighbours 4 O at 1.71–1.76 Å
Re ×2 at 0.2919 0.7661 0.5018; neighbours 4 O at 1.72 Å
O ×2 at 0.9578 0.8719 0.2155; neighbours 1 Re at 1.76 Å, 2 Ba at 2.78–2.96 Å
O ×2 at 0.0481 0.5164 0.1661; neighbours 1 Re at 1.73 Å, 1 Ba at 2.84 Å
O ×2 at 0.3646 0.9068 0.5777; neighbours 1 Re at 1.73 Å, 1 Ba at 2.75 Å
O ×2 at 0.2200 0.2461 0.4418; neighbours 1 Re at 1.73 Å, 1 Ba at 2.70 Å
O ×2 at 0.5313 0.2835 0.0391; neighbours 1 Re at 1.72 Å, 1 Ba at 2.68 Å
O ×2 at 0.0088 0.7792 0.7021; neighbours 1 Re at 1.74 Å, 1 Ba at 2.85 Å
O ×2 at 0.2114 0.5734 0.5571; neighbours 1 Re at 1.73 Å, 1 Ba at 2.71 Å
O ×2 at 0.6744 0.9130 0.0715; neighbours 1 Re at 1.73 Å, 1 Ba at 2.86 Å
O ×2 at 0.0852 0.8132 0.0436; neighbours 1 Re at 1.73 Å, 1 Ba at 2.70 Å
O ×2 at 0.4671 0.7090 0.4303; neighbours 1 Re at 1.73 Å, 1 Ba at 2.68 Å
O ×2 at 0.3610 0.3115 0.2717; neighbours 1 Re at 1.72 Å
O ×2 at 0.6965 0.5087 0.2485; neighbours 2 Ba at 3.04–3.10 Å
O ×2 at 0.4076 0.0034 0.7555; neighbours 2 Ba at 2.99–3.02 Å
O ×2 at 0.7858 0.5582 0.0348; neighbours 1 Re at 1.73 Å, 1 Ba at 2.80 Å
O ×2 at 0.1104 0.5629 0.3436; neighbours 1 Re at 1.74 Å, 1 Ba at 2.74 Å
O ×2 at 0.1931 0.1582 0.0992; neighbours 1 Re at 1.73 Å, 1 Ba at 2.67 Å
O ×2 at 0.3279 0.7544 0.1826; neighbours 1 Re at 1.71 Å
O ×2 at 0.1184 0.8792 0.4444; neighbours 1 Re at 1.72 Å, 1 Ba at 2.66 Å
Volume 208.9 Å³ per formula unit, formation energy -1.666 eV/atom